Crystal structures (computed, from a machine-learned potential, ±0.07 eV per atom)

AgMoAsO6
Space group P2_12_12_1 (No. 19), 36 atoms in the conventional cell
Cell: a = 6.548 Å, b = 7.230 Å, c = 10.109 Å
Ag ×4 at 0.5139 0.3364 0.4978; neighbours 6 O at 2.33–2.75 Å
Mo ×4 at 0.2594 0.3012 0.8270; neighbours 6 O at 1.71–2.18 Å
As ×4 at 0.2459 0.7155 0.6609; neighbours 4 O at 1.67–1.69 Å
O ×4 at 0.5512 0.3606 0.8386; neighbours 1 As at 1.69 Å, 1 Mo at 1.96 Å
O ×4 at 0.4601 0.1451 0.1595; neighbours 1 As at 1.68 Å, 1 Mo at 2.00 Å, 1 Ag at 2.75 Å
O ×4 at 0.2549 0.2520 0.6603; neighbours 1 Mo at 1.72 Å, 2 Ag at 2.33–2.44 Å
O ×4 at 0.2642 0.0850 0.8946; neighbours 1 Mo at 1.71 Å, 1 Ag at 2.55 Å
O ×4 at 0.2494 0.5972 0.8030; neighbours 1 As at 1.67 Å, 1 Mo at 2.16 Å, 1 Ag at 2.66 Å
O ×4 at 0.2520 0.5828 0.5257; neighbours 1 As at 1.67 Å, 1 Mo at 2.18 Å, 1 Ag at 2.49 Å
Volume 119.6 Å³ per formula unit, formation energy −13.39 eV per formula unit

MgV4P2O13
Space group P1 (No. 1), 20 atoms in the conventional cell
Cell: a = 4.869 Å, b = 5.101 Å, c = 8.739 Å, α = 91.41 °, β = 99.23 °, γ = 100.96 °
Mg ×1 at 0.3659 0.7224 0.7903; neighbours 6 O at 1.93–2.12 Å
V ×1 at 0.7551 0.0460 0.3132; neighbours 6 O at 1.62–2.33 Å
V ×1 at 0.9051 0.8420 0.6262; neighbours 6 O at 1.74–2.31 Å
V ×1 at 0.4373 0.5202 0.0830; neighbours 6 O at 1.84–2.15 Å
V ×1 at 0.6037 0.2740 0.7075; neighbours 6 O at 1.88–2.17 Å
P ×1 at 0.9807 0.9715 0.9958; neighbours 4 O at 1.51–1.60 Å
P ×1 at 0.2498 0.5779 0.4165; neighbours 4 O at 1.50–1.57 Å
O ×1 at 0.0166 0.7431 0.4280; neighbours 1 P at 1.55 Å, 2 V at 1.98–2.33 Å
O ×1 at 0.7996 0.8405 0.1147; neighbours 1 P at 1.55 Å, 2 V at 2.07–2.14 Å
O ×1 at 0.9516 0.5419 0.7073; neighbours 2 V at 1.74–1.96 Å, 1 Mg at 2.06 Å
O ×1 at 0.7078 0.0857 0.5262; neighbours 3 V at 1.86–2.01 Å
O ×1 at 0.6014 0.2569 0.2133; neighbours 2 V at 1.62–1.98 Å
O ×1 at 0.7788 0.9637 0.8317; neighbours 1 P at 1.60 Å, 2 V at 2.11–2.17 Å, 1 Mg at 2.12 Å
O ×1 at 0.4296 0.7097 0.2965; neighbours 1 P at 1.56 Å, 2 V at 2.09 Å
O ×1 at 0.4526 0.5860 0.5763; neighbours 1 P at 1.57 Å, 1 Mg at 2.11 Å, 2 V at 2.16–2.31 Å
O ×1 at 0.5328 0.4456 0.8935; neighbours 2 V at 1.84–1.94 Å, 1 Mg at 1.93 Å
O ×1 at 0.2515 0.0362 0.6883; neighbours 2 V at 1.78–1.88 Å, 1 Mg at 1.98 Å
O ×1 at 0.0857 0.2632 0.0447; neighbours 1 P at 1.51 Å, 1 V at 1.92 Å
O ×1 at 0.1272 0.2904 0.3650; neighbours 1 P at 1.50 Å, 1 V at 1.97 Å
O ×1 at 0.2142 0.8157 0.9816; neighbours 1 P at 1.52 Å, 1 Mg at 2.01 Å, 1 V at 2.15 Å
Volume 210.0 Å³ per formula unit, formation energy −51.58 eV per formula unit

Th3Tl5
Space group Cmcm (No. 63), 32 atoms in the conventional cell
Cell: a = 10.205 Å, b = 8.196 Å, c = 10.458 Å
Th ×4 at 0.0000 0.6290 0.2500; neighbours 9 Tl at 3.13–3.54 Å, 8 Th at 4.12–4.53 Å
Th ×8 at 0.2942 0.5000 0.5000; neighbours 10 Tl at 3.25–3.52 Å, 7 Th at 4.12–4.53 Å
Tl ×4 at 0.0000 0.0152 0.2500; neighbours 6 Tl at 3.11–3.48 Å, 5 Th at 3.16–3.36 Å
Tl ×8 at 0.0000 0.3084 0.0456; neighbours 4 Tl at 3.05–3.28 Å, 6 Th at 3.13–3.42 Å
Tl ×8 at 0.7879 0.2876 0.2500; neighbours 4 Tl at 3.05–3.48 Å, 6 Th at 3.21–3.54 Å
Volume 218.7 Å³ per formula unit, formation energy −3.27 eV per formula unit

* * *

Crystal structures (±1.2 kcal/mol per atom)

Rb5H4Te3NCl18
Space group P3m1 (No. 156), 31 atoms in the conventional cell
Cell: a = 7.126 Å, c = 17.457 Å
Rb ×1 at 0.3333 0.6667 0.9171
Rb ×1 at 0.0000 0.0000 0.5831
Rb ×1 at 0.6667 0.3333 0.7501
Rb ×1 at 0.6667 0.3333 0.2499
Rb ×1 at 0.3333 0.6667 0.4164
Te ×1 at 0.6667 0.3333 0.0010
Te ×1 at 0.3333 0.6667 0.6667
Te ×1 at 0.0000 0.0000 0.3322
H ×3 at 0.8435 0.9218 0.1030
H ×1 at 0.0000 0.0000 0.0247
N ×1 at 0.0000 0.0000 0.0834
Cl ×3 at 0.6670 0.8335 0.7502
Cl ×3 at 0.8333 0.6665 0.9172
Cl ×3 at 0.3332 0.1666 0.4160
Cl ×3 at 0.5002 0.0004 0.5832
Cl ×3 at 0.0013 0.5007 0.0841
Cl ×3 at 0.1674 0.3347 0.2493
Volume 767.8 Å³ per formula unit, formation energy -885 kcal/mol

---

MgVO3
Space group Pnma (No. 62), 20 atoms in the conventional cell
Cell: a = 5.136 Å, b = 7.358 Å, c = 4.993 Å
Mg ×4 at 0.5557 0.7500 0.4930
V ×4 at 0.5000 0.5000 0.0000
O ×4 at 0.0588 0.2500 0.3779
O ×8 at 0.8021 0.9360 0.1743
Volume 47.2 Å³ per formula unit, formation energy -312 kcal/mol

---

SrCa2I6
Space group P321 (No. 150), 27 atoms in the conventional cell
Cell: a = 13.577 Å, c = 7.037 Å
Sr ×2 at 0.3333 0.6667 0.9981
Sr ×1 at 0.0000 0.0000 0.5000
Ca ×3 at 0.0000 0.6560 0.5000
Ca ×3 at 0.0000 0.3222 0.0000
I ×6 at 0.1016 0.8735 0.2440
I ×6 at 0.2236 0.7848 0.7410
I ×6 at 0.1057 0.5406 0.2549
Volume 374.4 Å³ per formula unit, formation energy -384 kcal/mol